Polymorphs of Sm2B4O9 (computed, machine-learned potential, ±7 meV/atom)

1) P-1, 142.4 Å³ per formula unit, energy above the lowest 0 meV/atom; a = 6.198 Å, b = 6.494 Å, c = 7.539 Å, α = 102.2 °, β = 97.0 °, γ = 102.6 °
   Sm: 9 to 10 O at 2.30–2.70 Å
   B: 3 to 4 O at 1.36–1.55 Å
   O: 1 to 2 B at 1.36–1.55 Å, 1 to 3 Sm at 2.30–2.70 Å

2) C2/c, 138.0 Å³ per formula unit, energy above the lowest 8 meV/atom; a = 25.420 Å, b = 4.430 Å, c = 24.864 Å, β = 99.8 °
   Sm: 9 to 11 O at 2.27–3.27 Å
   B: 4 O at 1.38–1.58 Å
   O: 1 to 2 B at 1.38–1.58 Å, 1 to 3 Sm at 2.27–3.27 Å

---

Crystal structures (±0.05 eV per atom)

SmBS3
Space group Pna2_1 (No. 33), 20 atoms in the conventional cell
Cell: a = 7.339 Å, b = 6.017 Å, c = 8.734 Å
Sm ×4; neighbours 9 S at 2.84–3.43 Å
B ×4; neighbours 3 S at 1.80–1.82 Å
S ×4; neighbours 1 B at 1.82 Å, 3 Sm at 2.86–2.96 Å
S ×4; neighbours 1 B at 1.82 Å, 3 Sm at 2.84–2.97 Å
S ×4; neighbours 1 B at 1.80 Å, 3 Sm at 2.86–3.43 Å
Volume 96.4 Å³ per formula unit, formation energy −7.33 eV per formula unit

---

Mn2CuGe
Space group F-43m (No. 216), 16 atoms in the conventional cell
Cell: a = 5.913 Å
Mn ×4; neighbours 4 Ge at 2.56 Å, 4 Mn at 2.56 Å, 6 Cu at 2.96 Å
Mn ×4; neighbours 4 Mn at 2.56 Å, 4 Cu at 2.56 Å, 6 Ge at 2.96 Å
Cu ×4; neighbours 10 Mn at 2.56–2.96 Å, 4 Ge at 2.56 Å
Ge ×4; neighbours 10 Mn at 2.56–2.96 Å, 4 Cu at 2.56 Å
Volume 51.7 Å³ per formula unit, formation energy 0.05 eV per formula unit
Same arrangement of atoms: Nb2MoTc, Nb2VW, Li2AgBi, Mn2RuSi

---

V4O3F9
Space group P1 (No. 1), 32 atoms in the conventional cell
Cell: a = 5.067 Å, b = 5.276 Å, c = 17.023 Å, α = 83.18 °, β = 81.74 °, γ = 61.44 °
V ×1; neighbours 4 F at 1.89 Å, 2 O at 1.98–2.00 Å
V ×1; neighbours 2 O at 1.64–1.98 Å, 4 F at 1.91–1.99 Å
V ×1; neighbours 2 O at 1.62–1.95 Å, 4 F at 1.91–1.99 Å
V ×1; neighbours 4 F at 1.90–1.95 Å, 2 O at 1.96–1.98 Å
V ×1; neighbours 1 O at 1.63 Å, 5 F at 1.92–2.00 Å
V ×1; neighbours 1 O at 1.63 Å, 5 F at 1.90–2.03 Å
V ×1; neighbours 1 O at 1.62 Å, 5 F at 1.91–2.04 Å
V ×1; neighbours 1 O at 1.64 Å, 5 F at 1.93–1.99 Å
O ×1; neighbours 2 V at 1.64–1.98 Å
O ×1; neighbours 2 V at 1.62–2.00 Å
O ×1; neighbours 2 V at 1.64–1.96 Å
O ×1; neighbours 2 V at 1.63–1.95 Å
O ×1; neighbours 2 V at 1.63–1.98 Å
O ×1; neighbours 2 V at 1.62–1.98 Å
F ×1; neighbours 2 V at 1.90–1.96 Å
F ×1; neighbours 2 V at 1.90–1.95 Å
F ×1; neighbours 2 V at 1.93–1.99 Å
F ×1; neighbours 2 V at 1.89–1.96 Å
F ×1; neighbours 2 V at 1.93–1.99 Å
F ×1; neighbours 2 V at 1.90–1.96 Å
F ×1; neighbours 2 V at 1.89–1.96 Å
F ×1; neighbours 2 V at 1.92–1.95 Å
F ×1; neighbours 2 V at 1.93 Å
F ×1; neighbours 2 V at 1.91–1.96 Å
F ×1; neighbours 2 V at 1.91–1.94 Å
F ×1; neighbours 2 V at 1.90–2.04 Å
F ×1; neighbours 2 V at 1.99 Å
F ×1; neighbours 2 V at 1.90–1.95 Å
F ×1; neighbours 2 V at 1.91–1.94 Å
F ×1; neighbours 2 V at 1.93 Å
F ×1; neighbours 2 V at 1.92–1.94 Å
F ×1; neighbours 2 V at 1.91–2.03 Å
Volume 197.4 Å³ per formula unit, formation energy −46.96 eV per formula unit

---

Crystal structure (±0.05 eV/atom)

### CaSmB12
Space group P4/mmm (No. 123), 14 atoms in the conventional cell
Cell: a = 4.125 Å, c = 8.252 Å
Ca ×1 at 0.5000 0.5000 0.0000; neighbours 24 B at 3.03 Å, 4 Ca at 4.13 Å, 2 Sm at 4.13 Å
Sm ×1 at 0.5000 0.5000 0.5000; neighbours 24 B at 3.03 Å, 4 Sm at 4.13 Å, 2 Ca at 4.13 Å
B ×8 at 0.7009 0.0000 0.2499; neighbours 5 B at 1.66–1.75 Å, 2 Ca at 3.03 Å, 2 Sm at 3.03 Å
B ×2 at 0.0000 0.0000 0.3996; neighbours 5 B at 1.66–1.75 Å, 4 Sm at 3.03 Å
B ×2 at 0.0000 0.0000 0.8994; neighbours 5 B at 1.66–1.74 Å, 4 Ca at 3.03 Å
Volume 140.4 Å³ per formula unit, formation energy -0.474 eV/atom

---

Polymorphs of SmBO3 (±0.8 kcal/mol)

1) Ama2, 61.8 Å³ per formula unit, relative energy 7.5 kcal/mol; a = 8.748 Å, b = 6.655 Å, c = 4.250 Å
   Sm: 8 O at 2.28–2.74 Å
   B: 3 O at 1.37–1.39 Å
   O: 1 B at 1.37–1.39 Å, 2 to 3 Sm at 2.28–2.74 Å

2) P-1, 58.3 Å³ per formula unit, relative energy 0.0 kcal/mol; a = 6.219 Å, b = 6.462 Å, c = 6.471 Å, α = 93.4 °, β = 107.8 °, γ = 107.4 °
   Sm: 8 to 9 O at 2.27–3.20 Å
   B: 3 O at 1.35–1.40 Å
   O: 1 B at 1.35–1.40 Å, 2 to 3 Sm at 2.27–3.20 Å

3) P2_12_12_1, 62.0 Å³ per formula unit, relative energy 2.8 kcal/mol; a = 4.377 Å, b = 6.652 Å, c = 8.518 Å
   Sm: 7 O at 2.32–2.59 Å
   B: 3 O at 1.37–1.40 Å
   O: 1 B at 1.37–1.40 Å, 2 to 3 Sm at 2.32–2.59 Å

---

Crystal structure (±0.03 eV/atom)

Ba2SmMnO6
Space group Fm-3m (No. 225), 40 atoms in the conventional cell
Cell: a = 8.248 Å
Ba ×8 at 0.7500 0.7500 0.7500; neighbours 12 O at 2.92 Å
Sm ×4 at 0.0000 0.0000 0.0000; neighbours 6 O at 2.22 Å
Mn ×4 at 0.0000 0.0000 0.5000; neighbours 6 O at 1.90 Å
O ×24 at 0.2303 0.5000 0.0000; neighbours 1 Mn at 1.90 Å, 1 Sm at 2.22 Å, 4 Ba at 2.92 Å
Volume 140.3 Å³ per formula unit, formation energy -2.798 eV/atom

---

Polymorphs of LiBa2CoCu2SmO7 (±7 meV/atom)

A) Pm, 183.0 Å³ per formula unit, energy above the lowest 138 meV/atom; a = 3.889 Å, b = 11.525 Å, c = 4.085 Å, β = 91.8 °
   Ba: 10 O at 2.79–3.16 Å
   Li: 4 O at 2.01 Å
   Sm: 8 O at 2.29–2.74 Å
   Co: 4 O at 1.79–2.04 Å
   Cu: 5 O at 1.99–2.14 Å
   O: 0 to 2 Cu at 1.99–2.14 Å, 0 to 1 Li at 2.01 Å, 0 to 2 Sm at 2.29–2.74 Å, 2 to 4 Ba at 2.79–3.16 Å, 0 to 2 Co at 1.79–2.04 Å

B) Pmm2, 214.0 Å³ per formula unit, energy above the lowest 73 meV/atom; a = 3.798 Å, b = 3.937 Å, c = 14.315 Å
   Ba: 6 to 10 O at 2.66–3.06 Å
   Li: 4 O at 2.08–2.14 Å
   Sm: 8 O at 2.33–2.64 Å
   Co: 4 O at 1.83–1.97 Å
   Cu: 4 to 5 O at 1.90–2.29 Å
   O: 0 to 2 Cu at 1.90–2.29 Å, 0 to 2 Li at 2.08–2.14 Å, 0 to 2 Sm at 2.33–2.64 Å, 0 to 4 Ba at 2.66–3.06 Å, 0 to 2 Co at 1.83–1.97 Å

C) P1, 185.4 Å³ per formula unit, energy above the lowest 3 meV/atom; a = 3.827 Å, b = 3.963 Å, c = 12.461 Å, α = 82.6 °, β = 81.4 °, γ = 90.0 °
   Ba: 8 to 10 O at 2.66–3.58 Å
   Li: 4 O at 1.88–2.25 Å
   Sm: 8 O at 2.35–2.56 Å
   Co: 4 O at 1.81–1.98 Å
   Cu: 4 to 5 O at 1.91–2.31 Å
   O: 0 to 2 Cu at 1.91–2.31 Å, 0 to 2 Li at 1.88–2.25 Å, 0 to 2 Sm at 2.35–2.56 Å, 1 to 4 Ba at 2.66–3.58 Å, 0 to 2 Co at 1.81–1.98 Å

D) P1, 185.3 Å³ per formula unit, energy above the lowest 0 meV/atom; a = 3.821 Å, b = 3.889 Å, c = 12.500 Å, α = 86.1 °, β = 90.0 °, γ = 90.0 °
   Ba: 9 O at 2.65–3.11 Å
   Li: 4 O at 1.93–2.20 Å
   Sm: 8 O at 2.39–2.48 Å
   Co: 4 O at 1.91–2.07 Å
   Cu: 4 to 5 O at 1.91–2.43 Å
   O: 0 to 2 Cu at 1.91–2.43 Å, 0 to 2 Sm at 2.39–2.48 Å, 2 to 4 Ba at 2.65–3.11 Å, 0 to 2 Co at 1.91–2.07 Å, 0 to 2 Li at 1.93–2.20 Å

E) Cm, 185.3 Å³ per formula unit, energy above the lowest 3 meV/atom; a = 24.634 Å, b = 3.827 Å, c = 3.964 Å, β = 97.3 °
   Ba: 9 to 10 O at 2.66–3.61 Å
   Li: 4 O at 1.88–2.21 Å
   Sm: 8 O at 2.35–2.56 Å
   Co: 4 O at 1.81–1.98 Å
   Cu: 4 to 5 O at 1.91–2.31 Å
   O: 0 to 2 Cu at 1.91–2.31 Å, 0 to 2 Li at 1.88–2.21 Å, 0 to 2 Sm at 2.35–2.56 Å, 1 to 4 Ba at 2.66–3.61 Å, 0 to 2 Co at 1.81–1.98 Å